# Relaxed crystal structures (computed, machine-learned potential, ±5 kJ/mol per atom)

K2Hg3Ge2S8
Space group C2 (No. 5), 30 atoms in the conventional cell
Cell: a = 9.575 Å, b = 8.264 Å, c = 9.631 Å, β = 94.31 °
K ×4 at 0.2193 0.8459 0.7313; neighbours 8 S at 3.17–3.72 Å
Hg ×2 at 0.5000 0.9803 0.5000; neighbours 4 S at 2.35–3.13 Å
Hg ×2 at 0.5000 0.6594 0.0000; neighbours 4 S at 2.43–2.81 Å
Hg ×2 at 0.5000 0.1433 0.0000; neighbours 4 S at 2.41–2.81 Å
Ge ×4 at 0.2659 0.8375 0.2308; neighbours 4 S at 2.17–2.24 Å
S ×4 at 0.7387 0.9858 0.5751; neighbours 1 Ge at 2.24 Å, 1 Hg at 2.35 Å, 2 K at 3.22–3.35 Å
S ×4 at 0.4627 0.6945 0.2453; neighbours 1 Ge at 2.22 Å, 1 Hg at 2.43 Å, 2 K at 3.28–3.38 Å
S ×4 at 0.4228 0.1817 0.7580; neighbours 1 Ge at 2.23 Å, 2 Hg at 2.41–3.13 Å, 2 K at 3.17–3.39 Å
S ×4 at 0.7511 0.9811 0.9584; neighbours 1 Ge at 2.17 Å, 2 Hg at 2.81 Å, 2 K at 3.18–3.72 Å
Volume 379.9 Å³ per formula unit, formation energy -972 kJ/mol

GdVSe2O8
Space group P-1 (No. 2), 48 atoms in the conventional cell
Cell: a = 6.660 Å, b = 7.083 Å, c = 13.285 Å, α = 89.09 °, β = 88.82 °, γ = 89.96 °
Gd ×2 at 0.6279 0.2465 0.1370; neighbours 9 O at 2.28–2.67 Å
Gd ×2 at 0.0758 0.2520 0.9323; neighbours 9 O at 2.25–2.63 Å
V ×2 at 0.3601 0.4642 0.3919; neighbours 6 O at 1.63–2.35 Å
V ×2 at 0.6130 0.0183 0.6152; neighbours 6 O at 1.64–2.30 Å
Se ×2 at 0.9634 0.7552 0.3498; neighbours 3 O at 1.66–1.72 Å
Se ×2 at 0.5475 0.2515 0.8614; neighbours 3 O at 1.70 Å
Se ×2 at 0.7967 0.2536 0.4110; neighbours 3 O at 1.66–1.74 Å
Se ×2 at 0.1086 0.2456 0.1622; neighbours 3 O at 1.68–1.72 Å
O ×2 at 0.0263 0.7467 0.2284; neighbours 1 Se at 1.66 Å, 1 Gd at 2.25 Å
O ×2 at 0.0918 0.5666 0.3981; neighbours 1 Se at 1.71 Å, 1 V at 1.93 Å
O ×2 at 0.9012 0.0548 0.6103; neighbours 1 Se at 1.72 Å, 1 V at 1.94 Å
O ×2 at 0.7090 0.2522 0.9592; neighbours 1 Se at 1.70 Å, 2 Gd at 2.41–2.46 Å
O ×2 at 0.3809 0.4261 0.8909; neighbours 1 Se at 1.71 Å, 2 Gd at 2.34–2.43 Å
O ×2 at 0.6204 0.9211 0.1052; neighbours 1 Se at 1.71 Å, 2 Gd at 2.35–2.41 Å
O ×2 at 0.7921 0.2523 0.2862; neighbours 1 Se at 1.66 Å, 1 Gd at 2.28 Å
O ×2 at 0.6399 0.4416 0.4392; neighbours 1 Se at 1.73 Å, 2 V at 1.98–2.35 Å
O ×2 at 0.3573 0.9363 0.5564; neighbours 1 Se at 1.74 Å, 2 V at 1.98–2.30 Å
O ×2 at 0.3063 0.2484 0.0810; neighbours 1 Se at 1.68 Å, 2 Gd at 2.28–2.53 Å
O ×2 at 0.9732 0.4181 0.1015; neighbours 1 Se at 1.72 Å, 3 Gd at 2.40–2.63 Å
O ×2 at 0.0277 0.9221 0.8989; neighbours 1 Se at 1.72 Å, 3 Gd at 2.41–2.62 Å
O ×2 at 0.4060 0.4320 0.2724; neighbours 1 V at 1.63 Å, 1 Gd at 2.67 Å
O ×2 at 0.5732 0.9397 0.7306; neighbours 1 V at 1.64 Å, 1 Gd at 2.54 Å
O ×2 at 0.2941 0.2496 0.4324; neighbours 2 V at 1.66–2.10 Å
O ×2 at 0.4381 0.7531 0.3782; neighbours 2 V at 1.66–2.12 Å
Volume 156.6 Å³ per formula unit, formation energy -2360 kJ/mol

Mn6ZnSnC2
Space group P1 (No. 1), 10 atoms in the conventional cell
Cell: a = 4.367 Å, b = 5.013 Å, c = 5.795 Å, α = 86.40 °, β = 86.97 °, γ = 89.54 °
Mn ×1 at 0.4207 0.2350 0.1663; neighbours 3 C at 2.09–2.26 Å, 10 Mn at 2.67–3.50 Å, 2 Zn at 2.79–3.05 Å, 2 Sn at 3.00–3.28 Å
Mn ×1 at 0.8835 0.0348 0.4731; neighbours 2 C at 2.03–2.12 Å, 8 Mn at 2.42–3.46 Å, 2 Zn at 2.64 Å, 2 Sn at 2.81–2.84 Å
Mn ×1 at 0.8273 0.9526 0.8892; neighbours 2 C at 1.94–2.01 Å, 9 Mn at 2.31–3.48 Å, 2 Zn at 2.57–2.76 Å, 2 Sn at 3.42–3.60 Å
Mn ×1 at 0.3692 0.7318 0.9766; neighbours 1 C at 1.99 Å, 8 Mn at 2.31–2.89 Å, 2 Zn at 2.67–3.33 Å, 2 Sn at 2.82–3.00 Å
Mn ×1 at 0.8926 0.5732 0.2351; neighbours 2 C at 1.95–2.07 Å, 9 Mn at 2.60–3.18 Å, 2 Sn at 2.66–2.77 Å
Mn ×1 at 0.8688 0.4609 0.7827; neighbours 1 C at 2.32 Å, 10 Mn at 2.58–3.50 Å, 2 Zn at 2.64–2.72 Å, 2 Sn at 2.91–2.92 Å
Zn ×1 at 0.3661 0.1734 0.6944; neighbours 10 Mn at 2.57–3.33 Å, 2 Sn at 2.71–2.81 Å
Sn ×1 at 0.3894 0.6766 0.4941; neighbours 12 Mn at 2.66–3.60 Å, 2 Zn at 2.71–2.81 Å
C ×1 at 0.0731 0.9507 0.1577; neighbours 1 C at 1.49 Å, 5 Mn at 1.94–2.09 Å
C ×1 at 0.9095 0.2109 0.1308; neighbours 1 C at 1.49 Å, 6 Mn at 1.95–2.32 Å
Volume 126.4 Å³ per formula unit, formation energy 181 kJ/mol

# Relaxed crystal structure (±0.05 eV per atom)

Na2H4Te2O7
Space group P1 (No. 1), 30 atoms in the conventional cell
Cell: a = 6.832 Å, b = 6.846 Å, c = 9.744 Å, α = 88.14 °, β = 70.45 °, γ = 68.78 °
Na ×1 at 0.6592 0.4403 0.2553
Na ×1 at 0.3341 0.5506 0.6952
Na ×1 at 0.2005 0.0326 0.2622
Na ×1 at 0.6657 0.1271 0.7944
Te ×1 at 0.7458 0.9552 0.1666
Te ×1 at 0.1700 0.0615 0.8734
Te ×1 at 0.3355 0.5770 0.0430
Te ×1 at 0.7710 0.5404 0.8817
H ×1 at 0.3746 0.7272 0.4362
H ×1 at 0.7148 0.2046 0.4910
H ×1 at 0.8067 0.7430 0.5826
H ×1 at 0.2828 0.1483 0.5064
H ×1 at 0.8472 0.8266 0.4301
H ×1 at 0.1209 0.0460 0.5968
H ×1 at 0.1798 0.6463 0.4622
H ×1 at 0.8444 0.3010 0.5508
O ×1 at 0.2366 0.9291 0.0311
O ×1 at 0.8983 0.2631 0.0062
O ×1 at 0.4381 0.2506 0.0535
O ×1 at 0.6359 0.8097 0.7765
O ×1 at 0.4726 0.2128 0.1965
O ×1 at 0.4410 0.8203 0.7416
O ×1 at 0.8079 0.0609 0.3128
O ×1 at 0.0335 0.9615 0.7749
O ×1 at 0.5887 0.7975 0.2666
O ×1 at 0.2954 0.2484 0.7905
O ×1 at 0.9072 0.7077 0.4810
O ×1 at 0.1603 0.1113 0.5053
O ×1 at 0.3333 0.6061 0.4625
O ×1 at 0.6983 0.2934 0.5735
Volume 199.1 Å³ per formula unit, formation energy -16.27 eV per formula unit